# Relaxed crystal structure (calculated, ±0.7 kcal/mol per atom)

### PbBiClO2
Space group Cmcm (No. 63), 20 atoms in the conventional cell
Cell: a = 5.582 Å, b = 12.249 Å, c = 5.535 Å
Bi ×4 at 0.5000 0.5901 0.2500; neighbours 4 O at 2.21 Å
Pb ×4 at 0.5000 0.8915 0.2500; neighbours 4 O at 2.41 Å, 4 Cl at 3.24–3.31 Å
Cl ×4 at 0.0000 0.7463 0.2500; neighbours 4 Pb at 3.24–3.31 Å
O ×8 at 0.7378 0.5000 0.0000; neighbours 2 Bi at 2.21 Å, 2 Pb at 2.41 Å
Volume 94.6 Å³ per formula unit, formation energy -152 kcal/mol


# Relaxed crystal structure (±0.03 eV per atom)

LiPbBi3WClO8
Space group P1 (No. 1), 15 atoms in the conventional cell
Cell: a = 3.898 Å, b = 3.918 Å, c = 16.382 Å, α = 89.42 °, β = 89.71 °, γ = 89.35 °
Li ×1 at 0.0073 0.1864 0.4963
Bi ×1 at 0.5821 0.6120 0.1516
Bi ×1 at 0.0002 0.0227 0.3057
Bi ×1 at 0.9995 0.0276 0.6856
Pb ×1 at 0.5078 0.5343 0.8350
W ×1 at 0.0121 0.0360 0.9965
Cl ×1 at 0.5022 0.5175 0.4909
O ×1 at 0.9624 0.9741 0.1181
O ×1 at 0.9980 0.5093 0.0044
O ×1 at 0.4897 0.0196 0.0054
O ×1 at 0.9728 0.9936 0.8880
O ×1 at 0.9962 0.5245 0.7436
O ×1 at 0.4972 0.0228 0.7443
O ×1 at 0.9779 0.5174 0.2472
O ×1 at 0.4945 0.0022 0.2463
Volume 250.2 Å³ per formula unit, formation energy −22.06 eV per formula unit


# PbBiVO5 polymorphs (±1.2 kcal/mol)

1) C2/m, 118.2 Å³ per formula unit, energy above the lowest 1.0 kcal/mol
   V: 4 O at 1.70–1.73 Å
   Bi: 5 O at 2.16–2.43 Å
   Pb: 9 O at 2.44–2.98 Å
   O: 2 Bi at 2.16 Å, 2 Pb at 2.44 Å
   O: 1 V at 1.71 Å, 1 Bi at 2.43 Å, 2 Pb at 2.98 Å
   O: 1 V at 1.73 Å, 1 Bi at 2.35 Å, 2 Pb at 2.70–2.83 Å
   O: 1 V at 1.70 Å, 1 Pb at 2.47 Å

2) P-1, 123.0 Å³ per formula unit, energy above the lowest 0.0 kcal/mol
   V: 4 O at 1.67–1.74 Å
   Bi: 6 O at 2.12–2.91 Å
   Pb: 8 O at 2.44–2.88 Å
   O: 2 Bi at 2.12–2.25 Å, 2 Pb at 2.44–2.49 Å
   O: 1 V at 1.74 Å, 1 Bi at 2.34 Å, 2 Pb at 2.60–2.86 Å
   O: 1 V at 1.73 Å, 1 Bi at 2.29 Å, 1 Pb at 2.68 Å
   O: 1 V at 1.73 Å, 1 Bi at 2.39 Å, 1 Pb at 2.49 Å
   O: 1 V at 1.67 Å, 2 Pb at 2.79–2.88 Å, 1 Bi at 2.91 Å


# Solid-state reactions, energies at 0 K

PbBr2 + 4 RbBr = Rb4PbBr6   −0.12 ± 0.08 eV
UO3 + 2 Na2O = Na4UO5   −4.28 ± 0.17 eV